Polymorphs of Sn2GeTe3 (calculated, from a machine-learned potential, ±0.9 kcal/mol)

a) Pm, 176.6 Å³ per formula unit, relative energy 1.2 kcal/mol
   Sn: 3 to 5 Te at 2.91–3.44 Å
   Ge: 3 Te at 2.72–2.81 Å
   Te: 0 to 2 Ge at 2.72–2.81 Å, 1 to 5 Sn at 2.91–3.44 Å

b) Cm, 177.8 Å³ per formula unit, relative energy 0.0 kcal/mol
   Sn: 6 Te at 3.02–3.27 Å
   Ge: 3 Te at 2.83–2.88 Å
   Te: 0 to 2 Ge at 2.83–2.88 Å, 3 to 6 Sn at 3.02–3.27 Å

---

Polymorphs of Ge3Sb2Te6 (±1.7 kcal/mol)

a) R3m, 316.0 Å³ per formula unit, energy above the lowest 0.0 kcal/mol
   Ge: 3 Te at 2.79 Å
   Sb: 6 Te at 2.97–3.15 Å
   Te: 0 to 6 Sb at 2.97–3.15 Å, 0 to 3 Ge at 2.79 Å

b) P1, 329.2 Å³ per formula unit, energy above the lowest 7.3 kcal/mol
   Ge: 3 to 4 Te at 2.72–3.08 Å
   Sb: 5 Te at 2.74–3.30 Å
   Te: 1 to 3 Ge at 2.72–3.08 Å, 0 to 3 Sb at 2.74–3.30 Å